Crystal structures (computed, ±0.07 eV/atom)

Ag2HgSnS4
Space group Pmn2_1 (No. 31), 16 atoms in the conventional cell
Cell: a = 7.963 Å, b = 7.183 Å, c = 6.736 Å
Ag ×4 at 0.7550 0.8319 0.5165
Sn ×2 at 0.5000 0.6662 0.0028
Hg ×2 at 0.5000 0.3538 0.4996
S ×2 at 0.5000 0.3550 0.8787
S ×4 at 0.7430 0.8338 0.8901
S ×2 at 0.5000 0.6767 0.3583
Volume 192.6 Å³ per formula unit, formation energy -0.314 eV/atom

---

ZnBr2
Space group I4_1/acd (No. 142), 96 atoms in the conventional cell, origin choice 2
Cell: a = 11.197 Å, c = 21.818 Å
Zn ×32 at 0.3743 0.6340 0.4375
Br ×16 at 0.7500 0.4935 0.5000
Br ×32 at 0.0080 0.9986 0.3756
Br ×16 at 0.5000 0.7500 0.0045
Volume 85.5 Å³ per formula unit, formation energy -1.107 eV/atom

---

SiSe2
Space group Ibam (No. 72), 12 atoms in the conventional cell
Cell: a = 7.719 Å, b = 7.762 Å, c = 5.898 Å
Si ×4 at 0.0000 0.0000 0.7500
Se ×8 at 0.1591 0.8429 0.5000
Volume 88.3 Å³ per formula unit, formation energy -0.500 eV/atom

---

ThFe2Al10
Space group Cmcm (No. 63), 52 atoms in the conventional cell
Cell: a = 8.923 Å, b = 10.194 Å, c = 9.023 Å
Th ×4 at 0.5000 0.6240 0.7500
Al ×8 at 0.6488 0.1293 0.7500
Al ×8 at 0.7281 0.1376 0.2500
Al ×8 at 0.7723 0.0000 0.0000
Al ×8 at 0.5000 0.3393 0.5992
Al ×8 at 0.5000 0.8762 0.9508
Fe ×8 at 0.7500 0.7500 0.5000
Volume 205.2 Å³ per formula unit, formation energy -0.337 eV/atom

---

Crystal structures (±5 kJ/mol per atom)

### Co5O8
Space group F-43m (No. 216), 52 atoms in the conventional cell
Cell: a = 7.953 Å
Co ×16 at 0.3778 0.1222 0.1222; neighbours 6 O at 1.85–1.93 Å
Co ×4 at 0.5000 0.5000 0.0000; neighbours 4 O at 1.87 Å
O ×16 at 0.1359 0.3641 0.3641; neighbours 4 Co at 1.87–1.93 Å
O ×16 at 0.3896 0.8896 0.1104; neighbours 3 Co at 1.85 Å
Volume 125.7 Å³ per formula unit, formation energy -1478 kJ/mol
Same arrangement of atoms: Fe5O8

---

### Na3Zn2Nb2P5SO24
Space group P1 (No. 1), 111 atoms in the conventional cell
Cell: a = 8.665 Å, b = 8.675 Å, c = 21.787 Å, α = 89.70 °, β = 89.68 °, γ = 60.05 °
Na: neighbours 6 to 8 O at 2.25–3.04 Å
Nb: neighbours 6 O at 1.87–2.13 Å
Zn: neighbours 6 O at 1.93–2.34 Å
P: neighbours 4 O at 1.47–1.62 Å
S: neighbours 4 O at 1.43–1.52 Å
O: neighbours 0 to 1 P at 1.47–1.62 Å, 0 to 1 Nb at 1.87–2.13 Å, 0 to 1 S at 1.43–1.52 Å, 0 to 2 Na at 2.25–3.04 Å, 0 to 1 Zn at 1.93–2.34 Å
Volume 473.0 Å³ per formula unit, formation energy -8591 kJ/mol

---

### MgCoHO2
Space group Cm (No. 8), 10 atoms in the conventional cell
Cell: a = 5.538 Å, b = 3.304 Å, c = 6.432 Å, β = 105.48 °
Mg ×2 at 0.8150 0.0000 0.3671; neighbours 4 O at 1.95–1.97 Å
Co ×2 at 0.0119 0.0000 0.9796; neighbours 2 O at 1.86 Å
H ×2 at 0.6900 0.0000 0.6920; neighbours 1 O at 0.97 Å
O ×2 at 0.8620 0.0000 0.6819; neighbours 1 H at 0.97 Å, 1 Co at 1.87 Å, 1 Mg at 1.97 Å
O ×2 at 0.1253 0.0000 0.2792; neighbours 1 Co at 1.86 Å, 3 Mg at 1.95 Å
Volume 56.7 Å³ per formula unit, formation energy -728 kJ/mol

---

### K2CuSCl2O4
Space group Pnma (No. 62), 40 atoms in the conventional cell
Cell: a = 7.657 Å, b = 6.004 Å, c = 16.259 Å
K ×4 at 0.3818 0.2500 0.4048; neighbours 4 O at 2.70–2.82 Å, 4 Cl at 3.10–3.19 Å
K ×4 at 0.8821 0.2500 0.7143; neighbours 6 O at 2.69–3.30 Å, 2 Cl at 3.15–3.19 Å
Cu ×4 at 0.3790 0.2500 0.0396; neighbours 2 O at 2.00–2.02 Å, 2 Cl at 2.24 Å
S ×4 at 0.3704 0.2500 0.1986; neighbours 4 O at 1.45–1.51 Å
Cl ×4 at 0.1584 0.2500 0.9485; neighbours 1 Cu at 2.25 Å, 4 K at 3.10–3.19 Å
Cl ×4 at 0.6037 0.2500 0.9518; neighbours 1 Cu at 2.24 Å, 2 K at 3.16–3.19 Å
O ×4 at 0.7773 0.7500 0.8621; neighbours 1 S at 1.50 Å, 1 Cu at 2.00 Å, 1 K at 2.70 Å
O ×8 at 0.1323 0.9497 0.7493; neighbours 1 S at 1.45 Å, 3 K at 2.69–2.80 Å
O ×4 at 0.0268 0.2500 0.3575; neighbours 1 S at 1.51 Å, 1 Cu at 2.02 Å, 3 K at 2.82–3.30 Å
Volume 186.9 Å³ per formula unit, formation energy -1697 kJ/mol

---

### Cd3H36C10N5Cl11
Space group Cmc2_1 (No. 36), 260 atoms in the conventional cell
Cell: a = 17.673 Å, b = 11.410 Å, c = 15.462 Å
Cd ×4 at 0.5000 0.0263 0.2456; neighbours 6 Cl at 2.49–2.74 Å
Cd ×8 at 0.3967 0.2933 0.2509; neighbours 6 Cl at 2.48–2.78 Å
H ×8 at 0.1954 0.3996 0.5760; neighbours 1 C at 1.09 Å
H ×8 at 0.1996 0.5847 0.4258; neighbours 1 C at 1.09 Å
H ×8 at 0.6170 0.5670 0.2560; neighbours 1 N at 1.03 Å
H ×8 at 0.5498 0.4304 0.4277; neighbours 1 N at 1.04 Å
H ×8 at 0.5525 0.5329 0.5699; neighbours 1 C at 1.09 Å
H ×8 at 0.0854 0.4757 0.4450; neighbours 1 N at 1.03 Å
H ×8 at 0.0829 0.5081 0.5481; neighbours 1 N at 1.03 Å
H ×8 at 0.6719 0.6374 0.3868; neighbours 1 C at 1.09 Å
H ×8 at 0.6574 0.3685 0.6171; neighbours 1 C at 1.09 Å
H ×8 at 0.7177 0.7501 0.3261; neighbours 1 C at 1.09 Å
H ×8 at 0.7084 0.2525 0.6683; neighbours 1 C at 1.09 Å
H ×8 at 0.2052 0.3740 0.4628; neighbours 1 C at 1.09 Å
H ×8 at 0.2014 0.6119 0.5394; neighbours 1 C at 1.09 Å
H ×8 at 0.6277 0.8112 0.5221; neighbours 1 C at 1.09 Å
H ×8 at 0.6277 0.1724 0.4731; neighbours 1 C at 1.09 Å
H ×8 at 0.7097 0.5669 0.2490; neighbours 1 N at 1.02 Å
H ×8 at 0.6169 0.7479 0.3345; neighbours 1 C at 1.09 Å
H ×8 at 0.6076 0.2561 0.6741; neighbours 1 C at 1.09 Å
C ×4 at 0.5000 0.5330 0.5328; neighbours 2 H at 1.09 Å, 1 C at 1.45 Å, 1 N at 1.47 Å
C ×4 at 0.5000 0.5971 0.4521; neighbours 1 C at 1.45 Å, 1 N at 1.48 Å
C ×8 at 0.6678 0.6947 0.3308; neighbours 3 H at 1.09 Å, 1 N at 1.48 Å
C ×8 at 0.6588 0.3087 0.6718; neighbours 3 H at 1.09 Å, 1 N at 1.48 Å
C ×8 at 0.1653 0.3859 0.5156; neighbours 3 H at 1.09 Å, 1 N at 1.48 Å
C ×8 at 0.1655 0.5986 0.4832; neighbours 3 H at 1.09 Å, 1 N at 1.48 Å
N ×8 at 0.6634 0.6209 0.2522; neighbours 2 H at 1.02 Å, 2 C at 1.48 Å
N ×8 at 0.1194 0.4919 0.4977; neighbours 2 H at 1.03 Å, 2 C at 1.48 Å
N ×4 at 0.5000 0.4673 0.4513; neighbours 2 H at 1.04 Å, 2 C at 1.47 Å
Cl ×4 at 0.5000 0.4767 0.2476; neighbours 2 Cd at 2.78 Å
Cl ×8 at 0.8486 0.5773 0.2502; neighbours 2 Cd at 2.61–2.74 Å
Cl ×4 at 0.5000 0.2050 0.1360; neighbours 3 Cd at 2.65–2.74 Å
Cl ×4 at 0.5000 0.7972 0.8620; neighbours 3 Cd at 2.70 Å
Cl ×4 at 0.5000 0.8823 0.3662; neighbours 1 Cd at 2.49 Å
Cl ×4 at 0.5000 0.1154 0.6213; neighbours 1 Cd at 2.51 Å
Cl ×8 at 0.3394 0.3915 0.3837; neighbours 1 Cd at 2.55 Å
Cl ×8 at 0.3233 0.6107 0.6338; neighbours 1 Cd at 2.48 Å
Volume 779.5 Å³ per formula unit, formation energy -2614 kJ/mol

---

### Li3Mn4P6O24
Space group P1 (No. 1), 37 atoms in the conventional cell
Cell: a = 8.235 Å, b = 8.247 Å, c = 8.331 Å, α = 90.37 °, β = 118.74 °, γ = 119.92 °
Li ×1 at 0.4692 0.9796 0.9881; neighbours 5 O at 2.02–2.39 Å
Li ×1 at 0.4602 0.6692 0.4409; neighbours 5 O at 1.93–2.10 Å
Li ×1 at 0.5565 0.3405 0.5567; neighbours 5 O at 1.94–2.19 Å
Mn ×1 at 0.2360 0.3655 0.0794; neighbours 6 O at 1.84–1.91 Å
Mn ×1 at 0.7830 0.1469 0.4249; neighbours 6 O at 1.91–2.19 Å
Mn ×1 at 0.2297 0.8659 0.5700; neighbours 6 O at 1.86–1.93 Å
Mn ×1 at 0.7770 0.6441 0.9213; neighbours 6 O at 1.82–1.89 Å
P ×1 at 0.7179 0.7547 0.2417; neighbours 4 O at 1.52–1.56 Å
P ×1 at 0.2777 0.0344 0.2385; neighbours 4 O at 1.50–1.56 Å
P ×1 at 0.0086 0.4743 0.2485; neighbours 4 O at 1.51–1.55 Å
P ×1 at 0.0109 0.5421 0.7546; neighbours 4 O at 1.52–1.54 Å
P ×1 at 0.7169 0.9685 0.7494; neighbours 4 O at 1.50–1.55 Å
P ×1 at 0.3006 0.2514 0.7595; neighbours 4 O at 1.48–1.56 Å
O ×1 at 0.9499 0.1329 0.9150; neighbours 1 P at 1.50 Å, 1 Mn at 1.86 Å
O ×1 at 0.1069 0.2474 0.6018; neighbours 1 P at 1.48 Å, 1 Mn at 1.99 Å
O ×1 at 0.4229 0.0012 0.2028; neighbours 1 P at 1.50 Å, 1 Li at 2.02 Å, 1 Mn at 2.19 Å
O ×1 at 0.5220 0.6065 0.2617; neighbours 1 P at 1.56 Å, 1 Mn at 1.91 Å, 1 Li at 1.93 Å
O ×1 at 0.8310 0.3155 0.2734; neighbours 1 P at 1.51 Å, 1 Mn at 1.91 Å
O ×1 at 0.3288 0.0403 0.4458; neighbours 1 P at 1.56 Å, 1 Mn at 1.86 Å, 1 Li at 2.04 Å
O ×1 at 0.6483 0.6694 0.0389; neighbours 1 P at 1.53 Å, 1 Mn at 1.83 Å
O ×1 at 0.6590 0.7584 0.7444; neighbours 1 P at 1.54 Å, 1 Mn at 1.89 Å, 1 Li at 2.10 Å
O ×1 at 0.1520 0.4111 0.2405; neighbours 1 P at 1.54 Å, 1 Mn at 1.89 Å, 1 Li at 2.06 Å
O ×1 at 0.1529 0.5148 0.9387; neighbours 1 P at 1.52 Å, 1 Mn at 1.86 Å
O ×1 at 0.2693 0.0489 0.7442; neighbours 1 P at 1.55 Å, 1 Mn at 1.87 Å, 1 Li at 2.21 Å
O ×1 at 0.8195 0.3475 0.5855; neighbours 1 P at 1.54 Å, 1 Mn at 1.92 Å, 1 Li at 2.03 Å
O ×1 at 0.2000 0.6698 0.4217; neighbours 1 P at 1.55 Å, 1 Mn at 1.87 Å, 1 Li at 2.07 Å
O ×1 at 0.7397 0.9496 0.2515; neighbours 1 P at 1.52 Å, 1 Mn at 1.94 Å, 1 Li at 2.39 Å
O ×1 at 0.3446 0.2488 0.2573; neighbours 1 P at 1.55 Å, 1 Mn at 1.88 Å, 1 Li at 2.08 Å
O ×1 at 0.8877 0.5132 0.0656; neighbours 1 P at 1.51 Å, 1 Mn at 1.84 Å
O ×1 at 0.6786 0.9656 0.5499; neighbours 1 P at 1.53 Å, 1 Mn at 1.91 Å, 1 Li at 2.01 Å
O ×1 at 0.3507 0.3115 0.9609; neighbours 1 P at 1.53 Å, 1 Mn at 1.84 Å
O ×1 at 0.5448 0.9845 0.7637; neighbours 1 P at 1.55 Å, 1 Mn at 1.93 Å, 1 Li at 2.23 Å
O ×1 at 0.8807 0.6175 0.7711; neighbours 1 P at 1.54 Å, 1 Mn at 1.89 Å, 1 Li at 2.19 Å
O ×1 at 0.5092 0.3930 0.7521; neighbours 1 P at 1.56 Å, 1 Mn at 1.89 Å, 1 Li at 1.94 Å
O ×1 at 0.1855 0.7026 0.7242; neighbours 1 P at 1.53 Å, 1 Mn at 1.89 Å, 1 Li at 2.28 Å
O ×1 at 0.9255 0.7670 0.4002; neighbours 1 P at 1.53 Å, 1 Mn at 1.87 Å
O ×1 at 0.0293 0.8894 0.0866; neighbours 1 P at 1.51 Å, 1 Mn at 1.82 Å
Volume 406.8 Å³ per formula unit, formation energy -8239 kJ/mol